Crystal structure (computed, ±3 kJ/mol per atom)

### GaW12O40
Space group P1 (No. 1), 53 atoms in the conventional cell
Cell: a = 10.335 Å, b = 10.337 Å, c = 10.708 Å, α = 108.70 °, β = 108.49 °, γ = 109.37 °
Ga ×1 at 0.4550 0.1478 0.1458; neighbours 4 O at 1.81–1.84 Å
W ×1 at 0.2069 0.3095 0.1206; neighbours 6 O at 1.69–2.28 Å
W ×1 at 0.2380 0.1478 0.3385; neighbours 6 O at 1.69–2.23 Å
W ×1 at 0.0233 0.9336 0.9784; neighbours 6 O at 1.69–2.29 Å
W ×1 at 0.6956 0.5727 0.3339; neighbours 6 O at 1.68–2.28 Å
W ×1 at 0.7222 0.4155 0.5556; neighbours 6 O at 1.68–2.33 Å
W ×1 at 0.8795 0.3877 0.3335; neighbours 6 O at 1.68–2.28 Å
W ×1 at 0.3896 0.2768 0.8778; neighbours 6 O at 1.69–2.23 Å
W ×1 at 0.4538 0.9308 0.3380; neighbours 6 O at 1.69–2.22 Å
W ×1 at 0.2089 0.9013 0.7379; neighbours 6 O at 1.70–2.27 Å
W ×1 at 0.2401 0.7158 0.9778; neighbours 6 O at 1.69–2.29 Å
W ×1 at 0.5842 0.0810 0.8774; neighbours 6 O at 1.69–2.23 Å
W ×1 at 0.6157 0.8985 0.1197; neighbours 6 O at 1.69–2.28 Å
O ×1 at 0.1493 0.4468 0.1367; neighbours 1 W at 1.69 Å
O ×1 at 0.2005 0.1889 0.4854; neighbours 1 W at 1.69 Å
O ×1 at 0.8296 0.8114 0.8754; neighbours 1 W at 1.69 Å
O ×1 at 0.7567 0.7617 0.3784; neighbours 1 W at 1.68 Å
O ×1 at 0.7995 0.4931 0.7429; neighbours 1 W at 1.68 Å
O ×1 at 0.0682 0.4483 0.3778; neighbours 1 W at 1.68 Å
O ×1 at 0.3991 0.4057 0.8111; neighbours 1 W at 1.69 Å
O ×1 at 0.4945 0.8935 0.4847; neighbours 1 W at 1.69 Å
O ×1 at 0.0702 0.7624 0.5609; neighbours 1 W at 1.70 Å
O ×1 at 0.1175 0.5219 0.8747; neighbours 1 W at 1.69 Å
O ×1 at 0.7130 0.0898 0.8104; neighbours 1 W at 1.69 Å
O ×1 at 0.7526 0.8405 0.1354; neighbours 1 W at 1.69 Å
O ×1 at 0.5357 0.4542 0.1160; neighbours 1 O at 1.50 Å, 2 W at 2.01–2.21 Å
O ×1 at 0.5830 0.1876 0.4747; neighbours 1 O at 1.50 Å, 2 W at 2.01–2.21 Å
O ×1 at 0.5759 0.2678 0.8864; neighbours 2 W at 1.93 Å
O ×1 at 0.6382 0.9530 0.3188; neighbours 2 W at 1.93 Å
O ×1 at 0.2523 0.2823 0.9599; neighbours 2 W at 1.88 Å
O ×1 at 0.3034 0.9969 0.3371; neighbours 2 W at 1.89 Å
O ×1 at 0.5889 0.9438 0.9592; neighbours 2 W at 1.88 Å
O ×1 at 0.2391 0.7764 0.8281; neighbours 2 W at 1.89 Å
O ×1 at 0.2611 0.3324 0.3197; neighbours 2 W at 1.93 Å
O ×1 at 0.0184 0.1316 0.0107; neighbours 2 W at 1.83–1.98 Å
O ×1 at 0.0436 0.0033 0.1810; neighbours 2 W at 1.83–1.97 Å
O ×1 at 0.3959 0.9339 0.7116; neighbours 2 W at 1.83–1.98 Å
O ×1 at 0.4376 0.7101 0.0098; neighbours 2 W at 1.83–1.98 Å
O ×1 at 0.4641 0.4768 0.2174; neighbours 1 O at 1.50 Å, 2 W at 2.00–2.28 Å
O ×1 at 0.4945 0.2765 0.4749; neighbours 1 O at 1.50 Å, 2 W at 2.01–2.21 Å
O ×1 at 0.0842 0.9321 0.8284; neighbours 2 W at 1.89 Å
O ×1 at 0.1048 0.7979 0.9988; neighbours 2 W at 1.89 Å
O ×1 at 0.7611 0.2274 0.1155; neighbours 1 O at 1.50 Å, 2 W at 2.01–2.21 Å
O ×1 at 0.7832 0.1558 0.2167; neighbours 1 O at 1.50 Å, 2 W at 2.00–2.28 Å
O ×1 at 0.8413 0.5337 0.2796; neighbours 2 W at 1.89 Å
O ×1 at 0.8946 0.4265 0.5218; neighbours 2 W at 1.87–1.90 Å
O ×1 at 0.2424 0.0884 0.7119; neighbours 2 W at 1.83–1.98 Å
O ×1 at 0.3092 0.7364 0.1804; neighbours 2 W at 1.83–1.97 Å
O ×1 at 0.7339 0.5881 0.5221; neighbours 2 W at 1.87–1.90 Å
O ×1 at 0.2728 0.1311 0.1404; neighbours 1 Ga at 1.81 Å, 3 W at 2.21–2.29 Å
O ×1 at 0.6335 0.3263 0.2997; neighbours 1 Ga at 1.84 Å, 3 W at 2.28–2.33 Å
O ×1 at 0.4141 0.1065 0.9555; neighbours 1 Ga at 1.81 Å, 3 W at 2.23–2.27 Å
O ×1 at 0.4379 0.9654 0.1401; neighbours 1 Ga at 1.81 Å, 3 W at 2.21–2.29 Å
Volume 900.2 Å³ per formula unit, formation energy −9483 kJ/mol